## Mixtures of solids and their lowest-energy products at 0 K (calculated, from a machine-learned potential)

PdBr2 + BiBr3: no products of lower energy found
RuF4 + SbF5: no products of lower energy found
RbF + V: no products of lower energy found

---

5 PdBr2 + 2 Pa → 5 Pd + 2 PaBr5
Formation energies (kJ/mol): PdBr2 −112; Pa 0; Pd 0; PaBr5 −895.
ΔE = 5×(0) + 2×(−895) − 5×(−112) − 2×(0) = −1230 ± 30 kJ/mol

AlCl3 + ZnCl2: no products of lower energy found

---

PdBr2 + InBr3: no products of lower energy found
Ta3N5 + ErN: no products of lower energy found
Ga2O3 + CuO: no products of lower energy found